## Crystal structures (calculated, machine-learned potential, ±0.7 kcal/mol per atom)

### NaPrZr2O6
Space group Cm (No. 8), 20 atoms in the conventional cell
Cell: a = 8.078 Å, b = 8.015 Å, c = 5.702 Å, β = 134.43 °
Na ×2 at 0.0083 0.5000 0.0207
Pr ×2 at 0.5162 0.5000 0.9938
Zr ×4 at 0.0020 0.7476 0.4994
O ×4 at 0.2626 0.6862 0.5257
O ×2 at 0.9641 0.5000 0.5585
O ×2 at 0.4981 0.5000 0.3808
O ×4 at 0.7427 0.6969 0.9982
Volume 131.8 Å³ per formula unit, formation energy -804 kcal/mol

---

### Na3Pt12O16
Space group Pmmm (No. 47), 124 atoms in the conventional cell
Cell: a = 5.640 Å, b = 5.641 Å, c = 45.108 Å
Na ×2 at 0.0000 0.0000 0.3107
Na ×2 at 0.0000 0.0000 0.4369
Na ×2 at 0.5000 0.5000 0.8761
Na ×1 at 0.5000 0.5000 0.0000
Na ×2 at 0.5000 0.5000 0.2484
Na ×1 at 0.5000 0.5000 0.5000
Na ×2 at 0.5000 0.5000 0.3738
O ×8 at 0.2549 0.2559 0.8458
O ×8 at 0.2548 0.2559 0.9697
O ×8 at 0.2549 0.2559 0.0936
O ×8 at 0.2567 0.2573 0.2177
O ×8 at 0.2505 0.2496 0.3424
O ×8 at 0.2505 0.2495 0.4685
O ×8 at 0.2505 0.2495 0.5946
O ×8 at 0.2492 0.2488 0.7205
Pt ×2 at 0.0000 0.5000 0.8446
Pt ×2 at 0.0000 0.5000 0.0315
Pt ×2 at 0.0000 0.5000 0.0925
Pt ×2 at 0.0000 0.5000 0.2165
Pt ×2 at 0.0000 0.5000 0.4055
Pt ×2 at 0.0000 0.5000 0.5315
Pt ×2 at 0.0000 0.5000 0.6576
Pt ×2 at 0.0000 0.5000 0.7206
Pt ×4 at 0.2455 0.0000 0.8761
Pt ×2 at 0.2455 0.0000 0.0000
Pt ×4 at 0.2481 0.0000 0.2476
Pt ×4 at 0.2504 0.0000 0.3739
Pt ×2 at 0.2505 0.0000 0.5000
Pt ×4 at 0.5000 0.2469 0.8142
Pt ×4 at 0.5000 0.2467 0.9380
Pt ×4 at 0.5000 0.2495 0.3108
Pt ×4 at 0.5000 0.2495 0.4369
Volume 358.8 Å³ per formula unit, formation energy -546 kcal/mol


## Crystal structures (±0.9 kcal/mol per atom)

### Na4PtO4
Space group P-1 (No. 2), 18 atoms in the conventional cell
Cell: a = 4.394 Å, b = 5.795 Å, c = 9.882 Å, α = 90.90 °, β = 90.11 °, γ = 111.88 °
Na ×2 at 0.6136 0.2308 0.0555; neighbours 3 O at 2.16–2.24 Å
Na ×2 at 0.7481 0.5064 0.7244; neighbours 5 O at 2.25–2.37 Å
Na ×2 at 0.0949 0.1950 0.8134; neighbours 4 O at 2.17–2.25 Å
Na ×2 at 0.1562 0.3135 0.5435; neighbours 6 O at 2.23–2.54 Å
Pt ×2 at 0.4666 0.9243 0.6516; neighbours 6 O at 2.02–2.38 Å
O ×2 at 0.5579 0.1201 0.8360; neighbours 1 Pt at 2.09 Å, 5 Na at 2.19–2.37 Å
O ×2 at 0.9161 0.9037 0.6588; neighbours 2 Pt at 2.02–2.38 Å, 4 Na at 2.17–2.50 Å
O ×2 at 0.2892 0.5919 0.7465; neighbours 1 Pt at 2.03 Å, 5 Na at 2.16–2.48 Å
O ×2 at 0.3792 0.7599 0.4643; neighbours 2 Pt at 2.04–2.06 Å, 4 Na at 2.23–2.54 Å
Volume 116.7 Å³ per formula unit, formation energy -253 kcal/mol

---

### Na3Pt12O16
Space group Fm-3 (No. 202), 124 atoms in the conventional cell
Cell: a = 11.279 Å
Na ×4 at 0.0000 0.0000 0.5000; neighbours 8 O at 2.43 Å
Na ×8 at 0.7500 0.2500 0.7500; neighbours 8 O at 2.37–2.45 Å
Pt ×48 at 0.7512 0.3759 0.5000; neighbours 4 O at 1.99–2.00 Å
O ×32 at 0.1244 0.1244 0.3756; neighbours 3 Pt at 2.00 Å, 2 Na at 2.43–2.45 Å
O ×32 at 0.8712 0.1288 0.8712; neighbours 3 Pt at 1.99 Å, 1 Na at 2.37 Å
Volume 358.7 Å³ per formula unit, formation energy -549 kcal/mol

---

### Na2PtO3
Space group Fddd (No. 70), 96 atoms in the conventional cell, origin choice 2
Cell: a = 6.362 Å, b = 8.893 Å, c = 18.612 Å
Na ×16 at 0.3750 0.8750 0.6193; neighbours 6 O at 2.24–2.34 Å
Na ×16 at 0.8750 0.8750 0.7958; neighbours 6 O at 2.31–2.41 Å
Pt ×16 at 0.8750 0.8750 0.4587; neighbours 6 O at 2.04 Å
O ×16 at 0.5847 0.8750 0.8750; neighbours 2 Pt at 2.05 Å, 4 Na at 2.24–2.36 Å
O ×32 at 0.3527 0.1052 0.7855; neighbours 2 Pt at 2.04 Å, 4 Na at 2.30–2.41 Å
Volume 65.8 Å³ per formula unit, formation energy -186 kcal/mol

---

### Na2PtO3
Space group C2/c (No. 15), 48 atoms in the conventional cell
Cell: a = 5.396 Å, b = 9.347 Å, c = 10.671 Å, β = 99.85 °
Na ×4 at 0.5000 0.5849 0.2500; neighbours 6 O at 2.24 Å
Na ×8 at 0.7615 0.9204 0.0001; neighbours 6 O at 2.29–2.44 Å
Na ×4 at 0.2500 0.7500 0.0000; neighbours 6 O at 2.26–2.42 Å
Pt ×4 at 0.5000 0.7492 0.7500; neighbours 6 O at 2.05 Å
Pt ×4 at 0.0000 0.5823 0.7500; neighbours 6 O at 2.05 Å
O ×8 at 0.6033 0.9156 0.6452; neighbours 2 Pt at 2.05 Å, 4 Na at 2.24–2.44 Å
O ×8 at 0.1452 0.7351 0.6451; neighbours 2 Pt at 2.05 Å, 4 Na at 2.24–2.43 Å
O ×8 at 0.1450 0.9042 0.1452; neighbours 2 Pt at 2.05 Å, 4 Na at 2.24–2.37 Å
Volume 66.3 Å³ per formula unit, formation energy -185 kcal/mol

---

### Na8PtO6
Space group P4 (No. 75), 15 atoms in the conventional cell
Cell: a = 6.834 Å, c = 4.314 Å
Na ×4 at 0.7204 0.1755 0.9247; neighbours 4 O at 2.23–2.71 Å
Na ×4 at 0.2127 0.5806 0.4476; neighbours 4 O at 2.19–2.62 Å
Pt ×1 at 0.0000 0.0000 0.4207; neighbours 6 O at 2.04–2.20 Å
O ×4 at 0.0911 0.2849 0.4229; neighbours 1 Pt at 2.04 Å, 5 Na at 2.19–2.30 Å
O ×1 at 0.5000 0.5000 0.8296; neighbours 8 Na at 2.62–2.71 Å
O ×1 at 0.0000 0.0000 0.9300; neighbours 2 Pt at 2.12–2.20 Å, 4 Na at 2.26 Å
Volume 201.5 Å³ per formula unit, formation energy -428 kcal/mol

---

### NaPuO3
Space group Pm-3m (No. 221), 5 atoms in the conventional cell
Cell: a = 4.202 Å
Na ×1 at 0.0000 0.0000 0.0000; neighbours 12 O at 2.97 Å
Pu ×1 at 0.5000 0.5000 0.5000; neighbours 6 O at 2.10 Å
O ×3 at 0.5000 0.5000 0.0000; neighbours 2 Pu at 2.10 Å, 4 Na at 2.97 Å
Volume 74.2 Å³ per formula unit, formation energy -311 kcal/mol